E12Mn5C15 (P-62m), E = Sm, Dy, Ho and Lu (calculated, machine-learned potential, ±0.05 eV per atom)

compound,a (Å),c (Å),volume per formula unit (Å³),E–C distance (Å),formation energy (eV per formula unit)
Sm12Mn5C15,10.578,5.152,499.3,2.42,-11.85
Dy12Mn5C15,10.416,5.008,470.6,2.34,-14.03
Ho12Mn5C15,10.379,4.979,464.5,2.33,-14.50
Lu12Mn5C15,10.262,4.881,445.1,2.28,-14.42

* * *

Crystal structures (±0.05 eV/atom)

Li6Mn2C4PO16
Space group C2/c (No. 15), 116 atoms in the conventional cell
Cell: a = 13.180 Å, b = 12.799 Å, c = 9.479 Å, β = 133.84 °
Li ×8 at 0.2364 0.1374 0.2873; neighbours 4 O at 1.83–2.25 Å
Li ×4 at 0.5000 0.5764 0.7500; neighbours 4 O at 1.99–2.11 Å
Li ×8 at 0.8065 0.1000 0.8256; neighbours 4 O at 1.85–2.30 Å
Li ×4 at 0.0000 0.6825 0.7500; neighbours 6 O at 2.02–2.30 Å
Mn ×4 at 0.5000 0.0000 0.0000; neighbours 6 O at 2.14–2.24 Å
Mn ×4 at 0.2500 0.2500 0.0000; neighbours 6 O at 1.90–2.24 Å
P ×4 at 0.0000 0.1199 0.2500; neighbours 4 O at 1.53 Å
C ×8 at 0.4974 0.2304 0.4378; neighbours 3 O at 1.27–1.30 Å
C ×8 at 0.3077 0.0254 0.0624; neighbours 3 O at 1.27–1.31 Å
O ×8 at 0.9258 0.1973 0.8099; neighbours 1 C at 1.28 Å, 2 Li at 2.09–2.11 Å, 1 Mn at 2.24 Å
O ×8 at 0.4401 0.1640 0.4643; neighbours 1 C at 1.27 Å, 2 Li at 1.97–2.25 Å, 1 Mn at 2.19 Å
O ×8 at 0.2608 0.1100 0.0778; neighbours 1 C at 1.31 Å, 1 Mn at 1.90 Å, 1 Li at 2.25 Å
O ×8 at 0.6307 0.2195 0.5410; neighbours 1 C at 1.30 Å, 1 Mn at 1.90 Å
O ×8 at 0.8880 0.1923 0.2055; neighbours 1 P at 1.53 Å, 2 Li at 1.83–2.02 Å
O ×8 at 0.0638 0.0467 0.4230; neighbours 1 P at 1.54 Å, 2 Li at 1.85–1.99 Å
O ×8 at 0.3705 0.9588 0.1996; neighbours 1 C at 1.27 Å, 1 Mn at 2.14 Å, 2 Li at 2.30 Å
O ×8 at 0.2941 0.0122 0.9165; neighbours 1 C at 1.28 Å, 2 Li at 2.02–2.11 Å, 1 Mn at 2.24 Å
Volume 288.4 Å³ per formula unit, formation energy -2.056 eV/atom

HfZrFe4
Space group F-43m (No. 216), 24 atoms in the conventional cell
Cell: a = 7.034 Å
Hf ×4 at 0.0000 0.0000 0.0000; neighbours 12 Fe at 2.92 Å, 4 Zr at 3.05 Å
Zr ×4 at 0.7500 0.7500 0.2500; neighbours 12 Fe at 2.92 Å, 4 Hf at 3.05 Å
Fe ×16 at 0.6251 0.1251 0.1251; neighbours 6 Fe at 2.48 Å, 3 Hf at 2.92 Å, 3 Zr at 2.92 Å
Volume 87.0 Å³ per formula unit, formation energy -0.295 eV/atom

* * *

Na2MnCPO7 polymorphs (±1.9 kcal/mol)

1) P1, 148.0 Å³ per formula unit, energy above the lowest 1.7 kcal/mol
   Na: 6 to 7 O at 2.20–3.03 Å
   Mn: 6 O at 1.89–2.43 Å, 0 to 1 C at 2.37 Å
   P: 4 O at 1.51–1.57 Å
   C: 3 O at 1.22–1.33 Å, 0 to 1 Mn at 2.37 Å
   O: 0 to 1 C at 1.22–1.33 Å, 0 to 4 Na at 2.20–3.03 Å, 0 to 1 Mn at 1.89–2.43 Å, 0 to 1 P at 1.51–1.57 Å

2) P2_1/m, 148.2 Å³ per formula unit, energy above the lowest 0.0 kcal/mol
   Na: 6 O at 2.21–2.70 Å
   Mn: 6 O at 1.92–2.22 Å
   P: 4 O at 1.52–1.57 Å
   C: 3 O at 1.24–1.33 Å
   O: 0 to 1 C at 1.24–1.33 Å, 1 to 2 Na at 2.21–2.70 Å, 0 to 1 Mn at 1.92–2.22 Å, 0 to 1 P at 1.52–1.57 Å

3) P1, 147.7 Å³ per formula unit, energy above the lowest 1.4 kcal/mol
   Na: 6 to 7 O at 2.20–3.01 Å
   Mn: 6 O at 1.90–2.47 Å
   P: 4 O at 1.51–1.57 Å
   C: 3 O at 1.24–1.33 Å
   O: 0 to 1 C at 1.24–1.33 Å, 1 to 3 Na at 2.20–3.01 Å, 0 to 1 Mn at 1.90–2.47 Å, 0 to 1 P at 1.51–1.57 Å

4) P1, 147.8 Å³ per formula unit, energy above the lowest 2.1 kcal/mol
   Na: 7 O at 2.21–3.05 Å
   Mn: 6 O at 1.88–2.50 Å, 0 to 1 C at 2.37 Å
   P: 4 O at 1.51–1.57 Å
   C: 3 O at 1.22–1.32 Å, 0 to 1 Mn at 2.37 Å
   O: 0 to 1 P at 1.51–1.57 Å, 0 to 1 Mn at 1.88–2.50 Å, 0 to 4 Na at 2.21–3.05 Å, 0 to 1 C at 1.22–1.32 Å

* * *

Crystal structures (±3 kJ/mol per atom)

### Na2MnCPO7
Space group P1 (No. 1), 48 atoms in the conventional cell
Cell: a = 8.132 Å, b = 8.233 Å, c = 9.003 Å, α = 88.17 °, β = 89.19 °, γ = 78.79 °
Na ×1 at 0.6161 0.3646 0.7869; neighbours 7 O at 2.23–2.95 Å
Na ×1 at 0.3403 0.1066 0.7671; neighbours 7 O at 2.22–3.01 Å
Na ×1 at 0.8507 0.6310 0.7513; neighbours 6 O at 2.22–2.49 Å
Na ×1 at 0.8742 0.1275 0.2368; neighbours 7 O at 2.22–2.88 Å
Na ×1 at 0.1428 0.3699 0.2355; neighbours 7 O at 2.26–2.95 Å
Na ×1 at 0.3887 0.6185 0.2312; neighbours 7 O at 2.25–2.88 Å
Na ×1 at 0.6445 0.8719 0.2405; neighbours 6 O at 2.20–2.58 Å
Na ×1 at 0.0394 0.8091 0.0110; neighbours 6 O at 2.30–2.95 Å
Mn ×1 at 0.2585 0.4838 0.6479; neighbours 6 O at 1.93–2.21 Å
Mn ×1 at 0.7602 0.9848 0.6420; neighbours 6 O at 1.90–2.47 Å
Mn ×1 at 0.7443 0.5172 0.3542; neighbours 6 O at 1.90–2.25 Å
Mn ×1 at 0.2411 0.0160 0.3616; neighbours 6 O at 1.90–2.22 Å
P ×1 at 0.9671 0.2785 0.5733; neighbours 4 O at 1.52–1.56 Å
P ×1 at 0.4758 0.7694 0.5705; neighbours 4 O at 1.53–1.55 Å
P ×1 at 0.5253 0.2268 0.4374; neighbours 4 O at 1.52–1.57 Å
P ×1 at 0.0285 0.7245 0.4248; neighbours 4 O at 1.51–1.56 Å
C ×1 at 0.7358 0.0021 0.9266; neighbours 3 O at 1.26–1.32 Å
C ×1 at 0.2234 0.5184 0.9196; neighbours 3 O at 1.26–1.31 Å
C ×1 at 0.7686 0.4878 0.0781; neighbours 3 O at 1.24–1.33 Å
C ×1 at 0.2678 0.9866 0.0887; neighbours 3 O at 1.24–1.33 Å
O ×1 at 0.7590 0.4917 0.9408; neighbours 1 C at 1.24 Å, 2 Na at 2.22 Å
O ×1 at 0.2431 0.9704 0.9553; neighbours 1 C at 1.24 Å, 2 Na at 2.22–2.36 Å
O ×1 at 0.3306 0.4069 0.8485; neighbours 1 C at 1.31 Å, 1 Mn at 1.95 Å, 2 Na at 2.34–2.59 Å
O ×1 at 0.8359 0.9051 0.8349; neighbours 1 C at 1.32 Å, 1 Mn at 1.90 Å, 2 Na at 2.32–2.38 Å
O ×1 at 0.6136 0.1002 0.8689; neighbours 1 C at 1.26 Å, 2 Na at 2.28–2.41 Å, 1 Mn at 2.47 Å
O ×1 at 0.1158 0.6106 0.8360; neighbours 1 C at 1.28 Å, 1 Mn at 2.21 Å, 2 Na at 2.27–2.30 Å
O ×1 at 0.8765 0.1650 0.6678; neighbours 1 P at 1.53 Å, 1 Mn at 1.93 Å, 1 Na at 2.65 Å
O ×1 at 0.4177 0.6296 0.6602; neighbours 1 P at 1.53 Å, 1 Mn at 1.94 Å, 1 Na at 2.68 Å
O ×1 at 0.1107 0.3215 0.6631; neighbours 1 P at 1.53 Å, 1 Mn at 1.96 Å, 1 Na at 2.48 Å
O ×1 at 0.6088 0.8279 0.6635; neighbours 1 P at 1.53 Å, 1 Mn at 1.95 Å, 2 Na at 2.42–3.01 Å
O ×1 at 0.8366 0.4422 0.5431; neighbours 1 P at 1.56 Å, 1 Mn at 1.90 Å, 2 Na at 2.49–2.95 Å
O ×1 at 0.4658 0.2819 0.5917; neighbours 1 P at 1.52 Å, 1 Mn at 2.19 Å, 2 Na at 2.35–2.45 Å
O ×1 at 0.9497 0.7954 0.5669; neighbours 1 P at 1.51 Å, 1 Mn at 2.09 Å, 1 Na at 2.34 Å
O ×1 at 0.3295 0.9196 0.5449; neighbours 1 P at 1.55 Å, 1 Mn at 1.90 Å, 1 Na at 2.58 Å
O ×1 at 0.6698 0.0708 0.4504; neighbours 1 P at 1.57 Å, 1 Mn at 1.94 Å, 2 Na at 2.58–2.61 Å
O ×1 at 0.0304 0.2028 0.4262; neighbours 1 P at 1.52 Å, 1 Mn at 2.15 Å, 2 Na at 2.31–2.44 Å
O ×1 at 0.5468 0.7087 0.4201; neighbours 1 P at 1.53 Å, 1 Mn at 2.11 Å, 2 Na at 2.30–2.37 Å
O ×1 at 0.1734 0.5728 0.4570; neighbours 1 P at 1.56 Å, 1 Mn at 1.93 Å, 2 Na at 2.69–2.73 Å
O ×1 at 0.3822 0.1827 0.3476; neighbours 1 P at 1.53 Å, 1 Mn at 1.95 Å, 1 Na at 2.44 Å
O ×1 at 0.5911 0.3615 0.3463; neighbours 1 P at 1.53 Å, 1 Mn at 1.96 Å, 2 Na at 2.61–2.88 Å
O ×1 at 0.9011 0.6671 0.3233; neighbours 1 P at 1.54 Å, 1 Mn at 1.95 Å, 2 Na at 2.52–2.95 Å
O ×1 at 0.0998 0.8524 0.3282; neighbours 1 P at 1.54 Å, 1 Mn at 1.97 Å, 3 Na at 2.73–2.95 Å
O ×1 at 0.8746 0.3868 0.1570; neighbours 1 C at 1.28 Å, 2 Na at 2.23–2.28 Å, 1 Mn at 2.25 Å
O ×1 at 0.3811 0.8956 0.1687; neighbours 1 C at 1.28 Å, 2 Na at 2.22–2.32 Å, 1 Mn at 2.22 Å
O ×1 at 0.1640 0.0976 0.1671; neighbours 1 C at 1.33 Å, 1 Mn at 1.92 Å, 2 Na at 2.32–2.40 Å
O ×1 at 0.6637 0.5943 0.1591; neighbours 1 C at 1.33 Å, 1 Mn at 1.93 Å, 2 Na at 2.29–2.40 Å
O ×1 at 0.7749 0.9882 0.0624; neighbours 1 C at 1.26 Å, 3 Na at 2.20–2.41 Å
O ×1 at 0.2293 0.5347 0.0577; neighbours 1 C at 1.26 Å, 3 Na at 2.25–2.50 Å
Volume 147.7 Å³ per formula unit, formation energy -2536 kJ/mol

---

### Na2MnCPO7
Space group P2_1/m (No. 11), 24 atoms in the conventional cell
Cell: a = 5.189 Å, b = 6.388 Å, c = 8.941 Å, β = 90.51 °
Na ×4 at 0.2232 0.5055 0.2703; neighbours 6 O at 2.21–2.70 Å
Mn ×2 at 0.7704 0.2500 0.1436; neighbours 6 O at 1.92–2.22 Å
P ×2 at 0.7015 0.7500 0.0704; neighbours 4 O at 1.52–1.57 Å
C ×2 at 0.7093 0.2500 0.4195; neighbours 3 O at 1.24–1.33 Å
O ×2 at 0.2836 0.7500 0.4420; neighbours 1 C at 1.24 Å, 2 Na at 2.21 Å
O ×2 at 0.9241 0.2500 0.3402; neighbours 1 C at 1.33 Å, 1 Mn at 1.92 Å, 2 Na at 2.34 Å
O ×2 at 0.5061 0.2500 0.3372; neighbours 1 C at 1.28 Å, 1 Mn at 2.22 Å, 2 Na at 2.27 Å
O ×4 at 0.7776 0.9433 0.1620; neighbours 1 P at 1.53 Å, 1 Mn at 1.97 Å, 1 Na at 2.52 Å
O ×2 at 0.1691 0.2500 0.0816; neighbours 1 P at 1.52 Å, 1 Mn at 2.15 Å, 2 Na at 2.36 Å
O ×2 at 0.4019 0.7500 0.0481; neighbours 1 P at 1.57 Å, 1 Mn at 1.93 Å, 2 Na at 2.70 Å
Volume 148.2 Å³ per formula unit, formation energy -2541 kJ/mol

---

### Na2MnCPO7
Space group P1 (No. 1), 48 atoms in the conventional cell
Cell: a = 5.107 Å, b = 10.824 Å, c = 11.189 Å, α = 73.01 °, β = 89.19 °, γ = 89.97 °
Na ×1 at 0.7690 0.8839 0.8803; neighbours 7 O at 2.21–2.96 Å
Na ×1 at 0.2419 0.6330 0.6309; neighbours 7 O at 2.23–2.81 Å
Na ×1 at 0.2342 0.8669 0.3693; neighbours 7 O at 2.23–2.98 Å
Na ×1 at 0.2214 0.3560 0.8884; neighbours 7 O at 2.26–3.01 Å
Na ×1 at 0.7844 0.5808 0.4472; neighbours 7 O at 2.25–3.01 Å
Na ×1 at 0.7654 0.6337 0.1285; neighbours 7 O at 2.22–2.93 Å
Na ×1 at 0.7760 0.1660 0.5924; neighbours 7 O at 2.26–3.05 Å
Na ×1 at 0.2511 0.1074 0.1108; neighbours 7 O at 2.27–2.79 Å
Mn ×1 at 0.2198 0.9593 0.6878; neighbours 6 O at 1.93–2.23 Å, 1 C at 2.38 Å
Mn ×1 at 0.7802 0.5458 0.8149; neighbours 6 O at 1.92–2.26 Å, 1 C at 2.37 Å
Mn ×1 at 0.2207 0.4469 0.1972; neighbours 6 O at 1.88–2.50 Å
Mn ×1 at 0.7758 0.0506 0.3029; neighbours 6 O at 1.89–2.27 Å
P ×1 at 0.2851 0.6645 0.9200; neighbours 4 O at 1.51–1.56 Å
P ×1 at 0.7150 0.8384 0.5813; neighbours 4 O at 1.52–1.56 Å
P ×1 at 0.3044 0.1696 0.4020; neighbours 4 O at 1.52–1.56 Å
P ×1 at 0.6948 0.3326 0.0936; neighbours 4 O at 1.51–1.57 Å
C ×1 at 0.7242 0.9090 0.1619; neighbours 3 O at 1.24–1.32 Å
C ×1 at 0.6977 0.4189 0.6786; neighbours 3 O at 1.22–1.32 Å, 1 Mn at 2.37 Å
C ×1 at 0.2776 0.5944 0.3411; neighbours 3 O at 1.26–1.31 Å
C ×1 at 0.2953 0.0899 0.8217; neighbours 3 O at 1.23–1.31 Å, 1 Mn at 2.38 Å
O ×1 at 0.2155 0.8057 0.8713; neighbours 1 P at 1.51 Å, 1 Mn at 2.23 Å, 2 Na at 2.44–2.96 Å
O ×1 at 0.5853 0.6474 0.9002; neighbours 1 P at 1.56 Å, 1 Mn at 1.92 Å, 2 Na at 2.67–2.69 Å
O ×1 at 0.8629 0.9119 0.6580; neighbours 1 P at 1.54 Å, 1 Mn at 1.95 Å, 2 Na at 2.46–2.67 Å
O ×1 at 0.1378 0.5867 0.8455; neighbours 1 P at 1.55 Å, 1 Mn at 1.94 Å, 2 Na at 2.36–2.44 Å
O ×1 at 0.4156 0.8568 0.5995; neighbours 1 P at 1.56 Å, 1 Mn at 1.95 Å, 2 Na at 2.50–2.72 Å
O ×1 at 0.7865 0.3708 0.9576; neighbours 1 P at 1.52 Å, 1 Mn at 2.09 Å, 2 Na at 2.36–3.01 Å
O ×1 at 0.7881 0.8887 0.4422; neighbours 1 P at 1.53 Å, 1 Mn at 1.98 Å, 2 Na at 2.44–2.98 Å
O ×1 at 0.7773 0.6946 0.6245; neighbours 1 P at 1.52 Å, 1 Mn at 2.26 Å, 3 Na at 2.46–2.81 Å
O ×1 at 0.5136 0.4661 0.7359; neighbours 1 C at 1.31 Å, 1 Mn at 1.96 Å, 2 Na at 2.30 Å
O ×1 at 0.5128 0.9395 0.2090; neighbours 1 C at 1.28 Å, 2 Na at 2.23–2.27 Å, 1 Mn at 2.27 Å
O ×1 at 0.9378 0.9513 0.2033; neighbours 1 C at 1.32 Å, 1 Mn at 1.94 Å, 2 Na at 2.33–2.38 Å
O ×1 at 0.9310 0.4461 0.7127; neighbours 1 C at 1.32 Å, 1 Mn at 1.94 Å, 3 Na at 2.44–3.01 Å
O ×1 at 0.3292 0.1508 0.8972; neighbours 1 C at 1.23 Å, 2 Na at 2.26–2.33 Å
O ×1 at 0.2406 0.6480 0.4275; neighbours 1 C at 1.28 Å, 4 Na at 2.23–2.87 Å
O ×1 at 0.6587 0.3657 0.5980; neighbours 1 C at 1.22 Å, 2 Na at 2.26–2.52 Å
O ×1 at 0.7388 0.8472 0.0845; neighbours 1 C at 1.24 Å, 2 Na at 2.21–2.22 Å
O ×1 at 0.0725 0.5505 0.2970; neighbours 1 C at 1.31 Å, 1 Mn at 1.94 Å, 2 Na at 2.31–2.43 Å
O ×1 at 0.0651 0.0610 0.7862; neighbours 1 C at 1.31 Å, 1 Mn at 1.93 Å, 2 Na at 2.42–2.61 Å
O ×1 at 0.4985 0.5785 0.2970; neighbours 1 C at 1.26 Å, 2 Na at 2.24 Å, 1 Mn at 2.50 Å
O ×1 at 0.4829 0.0431 0.7661; neighbours 1 C at 1.31 Å, 1 Mn at 1.97 Å, 2 Na at 2.35–2.49 Å
O ×1 at 0.2042 0.1290 0.5364; neighbours 1 P at 1.52 Å, 1 Mn at 2.11 Å, 2 Na at 2.33–3.05 Å
O ×1 at 0.2199 0.6093 0.0595; neighbours 1 P at 1.53 Å, 1 Mn at 1.97 Å, 2 Na at 2.47–2.93 Å
O ×1 at 0.2652 0.3148 0.3470; neighbours 1 P at 1.53 Å, 1 Mn at 1.88 Å
O ×1 at 0.6036 0.1385 0.4041; neighbours 1 P at 1.56 Å, 1 Mn at 1.89 Å, 1 Na at 2.39 Å
O ×1 at 0.8262 0.4133 0.1657; neighbours 1 P at 1.51 Å, 1 Mn at 2.10 Å, 1 Na at 2.32 Å
O ×1 at 0.1718 0.0932 0.3242; neighbours 1 P at 1.53 Å, 1 Mn at 2.11 Å, 2 Na at 2.37 Å
O ×1 at 0.3898 0.3534 0.0956; neighbours 1 P at 1.57 Å, 1 Mn at 1.93 Å, 2 Na at 2.48–2.71 Å
O ×1 at 0.7449 0.1872 0.1481; neighbours 1 P at 1.54 Å, 1 Mn at 1.93 Å, 2 Na at 2.74–2.79 Å
Volume 147.8 Å³ per formula unit, formation energy -2533 kJ/mol